## Relaxed crystal structures (computed, from a machine-learned potential, ±6 kJ/mol per atom)

### Mg14TiC
Space group P1 (No. 1), 16 atoms in the conventional cell
Cell: a = 6.276 Å, b = 6.278 Å, c = 10.365 Å, α = 90.51 °, β = 98.54 °, γ = 119.74 °
Mg ×1 at 0.4213 0.4582 0.1322
Mg ×1 at 0.7497 0.8794 0.6304
Mg ×1 at 0.9207 0.4595 0.1355
Mg ×1 at 0.7488 0.3804 0.6268
Mg ×1 at 0.4183 0.9588 0.1301
Mg ×1 at 0.2565 0.8864 0.6332
Mg ×1 at 0.8286 0.1575 0.3825
Mg ×1 at 0.6774 0.0838 0.8933
Mg ×1 at 0.3360 0.6699 0.3878
Mg ×1 at 0.1701 0.5798 0.8768
Mg ×1 at 0.8360 0.6754 0.3712
Mg ×1 at 0.6755 0.5889 0.8865
Mg ×1 at 0.3294 0.1574 0.3814
Mg ×1 at 0.1647 0.0788 0.8855
Ti ×1 at 0.9234 0.9617 0.1357
C ×1 at 0.5437 0.0240 0.5113
Volume 349.0 Å³ per formula unit, formation energy 206 kJ/mol

### CaWO3
Space group Pnma (No. 62), 20 atoms in the conventional cell
Cell: a = 5.591 Å, b = 7.765 Å, c = 5.418 Å
Ca ×4 at 0.0516 0.2500 0.0116
W ×4 at 0.0000 0.5000 0.5000
O ×4 at 0.5226 0.7500 0.0837
O ×8 at 0.2930 0.0432 0.2969
Volume 58.8 Å³ per formula unit, formation energy -1221 kJ/mol

### K7TaAs4
Space group Pmn2_1 (No. 31), 24 atoms in the conventional cell
Cell: a = 10.118 Å, b = 9.094 Å, c = 8.233 Å
K ×4 at 0.2844 0.3331 0.7078
K ×4 at 0.2915 0.9642 0.8746
K ×2 at 0.5000 0.1586 0.1637
K ×2 at 0.0000 0.5407 0.8702
K ×2 at 0.0000 0.4066 0.3933
Ta ×2 at 0.0000 0.1770 0.9989
As ×2 at 0.0000 0.1849 0.6977
As ×4 at 0.2053 0.3106 0.0957
As ×2 at 0.5000 0.0887 0.5783
Volume 378.8 Å³ per formula unit, formation energy -643 kJ/mol

### Li2S
Space group P6_3/mmc (No. 194), 6 atoms in the conventional cell
Cell: a = 3.887 Å, c = 7.022 Å
Li ×4 at 0.6667 0.3333 0.0923
S ×2 at 0.3333 0.6667 0.2500
Volume 45.9 Å³ per formula unit, formation energy -393 kJ/mol
Same arrangement of atoms: ErH2

### Li7CoMn4O12
Space group Cm (No. 8), 48 atoms in the conventional cell
Cell: a = 12.804 Å, b = 2.819 Å, c = 11.497 Å, β = 103.07 °
Li ×2 at 0.3350 0.0000 0.0772
Li ×2 at 0.0013 0.0000 0.2534
Li ×2 at 0.1636 0.5000 0.4154
Li ×2 at 0.1698 0.5000 0.9144
Li ×2 at 0.4936 0.5000 0.7496
Li ×2 at 0.3388 0.0000 0.5914
Li ×2 at 0.3298 0.0000 0.8300
Mn ×2 at 0.4858 0.5000 0.9929
Mn ×2 at 0.1717 0.5000 0.6707
Mn ×2 at 0.1643 0.5000 0.1650
Mn ×2 at 0.3418 0.0000 0.3370
Co ×2 at 0.0060 0.0000 0.5035
O ×2 at 0.4938 0.0000 0.1093
O ×2 at 0.1646 0.0000 0.2801
O ×2 at 0.3479 0.5000 0.4538
O ×2 at 0.3435 0.5000 0.9605
O ×2 at 0.1634 0.0000 0.7785
O ×2 at 0.0092 0.5000 0.6176
O ×2 at 0.1570 0.0000 0.0484
O ×2 at 0.3384 0.5000 0.2225
O ×2 at 0.0095 0.5000 0.3917
O ×2 at 0.4977 0.0000 0.8859
O ×2 at 0.3149 0.5000 0.6997
O ×2 at 0.1588 0.0000 0.5515
Volume 202.1 Å³ per formula unit, formation energy -4841 kJ/mol

### WPO4
Space group Cc (No. 9), 96 atoms in the conventional cell
Cell: a = 18.443 Å, b = 4.968 Å, c = 14.715 Å, β = 124.03 °
P ×4 at 0.2921 0.7038 0.6588
P ×4 at 0.9711 0.7793 0.8849
P ×4 at 0.7085 0.2166 0.3335
P ×4 at 0.0262 0.1915 0.1220
W ×4 at 0.8786 0.3470 0.5214
W ×4 at 0.1115 0.3083 0.9801
W ×4 at 0.7647 0.6898 0.5010
W ×4 at 0.0006 0.6612 0.2544
O ×4 at 0.7783 0.0355 0.4338
O ×4 at 0.0968 0.8301 0.5997
O ×4 at 0.0544 0.6457 0.9794
O ×4 at 0.7626 0.4901 0.3796
O ×4 at 0.9351 0.6244 0.7784
O ×4 at 0.9489 0.6609 0.5260
O ×4 at 0.0026 0.9360 0.3700
O ×4 at 0.4033 0.3038 0.9107
O ×4 at 0.1324 0.7576 0.3548
O ×4 at 0.8164 0.7819 0.2702
O ×4 at 0.2299 0.9360 0.5765
O ×4 at 0.8741 0.1875 0.6492
O ×4 at 0.1770 0.3481 0.7219
O ×4 at 0.9974 0.8974 0.1327
O ×4 at 0.7323 0.0331 0.0810
O ×4 at 0.0555 0.6666 0.7299
Volume 69.8 Å³ per formula unit, formation energy -1051 kJ/mol

### ThHg
Space group R-3m (No. 166), 6 atoms in the conventional cell
Cell: a = 3.543 Å, c = 15.386 Å
Th ×3 at 0.0000 0.0000 0.5000
Hg ×3 at 0.6667 0.3333 0.3333
Volume 55.8 Å³ per formula unit, formation energy -42 kJ/mol
Same arrangement of atoms: SrMg, HgTl, MgY

### PrOs2
Space group Fd-3m (No. 227), 24 atoms in the conventional cell, origin choice 2
Cell: a = 7.633 Å
Pr ×8 at 0.6250 0.1250 0.1250
Os ×16 at 0.7500 0.0000 0.7500
Volume 55.6 Å³ per formula unit, formation energy -28 kJ/mol
Same arrangement of atoms: YZn2, TmRh2, HfV2, BaPd2

## Relaxed crystal structures (±5 kJ/mol per atom)

Nb6Co16Si7
Space group Fm-3m (No. 225), 116 atoms in the conventional cell
Cell: a = 11.155 Å
Nb ×24 at 0.5000 0.2028 0.0000; neighbours 8 Co at 2.66–2.73 Å, 5 Si at 2.84–3.32 Å, 4 Nb at 3.20 Å
Co ×32 at 0.6669 0.1669 0.1669; neighbours 3 Si at 2.28 Å, 6 Co at 2.51–2.62 Å, 3 Nb at 2.66 Å
Co ×32 at 0.3813 0.3813 0.8813; neighbours 4 Si at 2.29–2.46 Å, 6 Co at 2.51–2.65 Å, 3 Nb at 2.73 Å
Si ×4 at 0.5000 0.5000 0.0000; neighbours 8 Co at 2.29 Å, 6 Nb at 3.32 Å
Si ×24 at 0.7500 0.0000 0.2500; neighbours 8 Co at 2.28–2.46 Å, 4 Nb at 2.84 Å
Volume 347.0 Å³ per formula unit, formation energy -1498 kJ/mol

CuO2
Space group C2/m (No. 12), 6 atoms in the conventional cell
Cell: a = 6.005 Å, b = 2.755 Å, c = 3.749 Å, β = 97.63 °
Cu ×2 at 0.5000 0.0000 0.0000; neighbours 6 O at 1.84–2.39 Å
O ×4 at 0.6121 0.5000 0.7497; neighbours 3 Cu at 1.84–2.39 Å
Volume 30.7 Å³ per formula unit, formation energy -11 kJ/mol

OsIr
Space group P-6m2 (No. 187), 2 atoms in the conventional cell
Cell: a = 2.724 Å, c = 4.347 Å
Ir ×1 at 0.0000 0.0000 0.0000; neighbours 6 Os at 2.68 Å, 6 Ir at 2.72 Å
Os ×1 at 0.6667 0.3333 0.5000; neighbours 6 Ir at 2.68 Å, 6 Os at 2.72 Å
Volume 27.9 Å³ per formula unit, formation energy 6 kJ/mol

Li2Cr2TiO6
Space group Cmce (No. 64), 44 atoms in the conventional cell
Cell: a = 8.739 Å, b = 5.044 Å, c = 9.968 Å
Li ×8 at 0.2500 0.3942 0.7500; neighbours 4 O at 1.98–2.09 Å
Ti ×4 at 0.5000 0.0000 0.0000; neighbours 6 O at 1.92–2.00 Å
Cr ×8 at 0.1636 0.0000 0.0000; neighbours 6 O at 1.96–2.01 Å
O ×8 at 0.5000 0.1752 0.6003; neighbours 1 Ti at 1.92 Å, 2 Cr at 1.96 Å
O ×16 at 0.1689 0.3375 0.1067; neighbours 2 Li at 1.98–2.09 Å, 2 Cr at 1.99–2.01 Å, 1 Ti at 2.00 Å
Volume 109.8 Å³ per formula unit, formation energy -2723 kJ/mol

Bi2Mo2Se2O13
Space group P-1 (No. 2), 38 atoms in the conventional cell
Cell: a = 6.575 Å, b = 6.905 Å, c = 11.545 Å, α = 89.67 °, β = 82.37 °, γ = 86.11 °
Bi ×2 at 0.1914 0.8700 0.8883; neighbours 7 O at 2.30–2.62 Å
Bi ×2 at 0.6338 0.6024 0.6463; neighbours 9 O at 2.24–2.89 Å
Mo ×2 at 0.7492 0.1154 0.8104; neighbours 6 O at 1.72–2.25 Å
Mo ×2 at 0.1238 0.3601 0.7010; neighbours 6 O at 1.71–2.43 Å
Se ×2 at 0.1772 0.7904 0.5642; neighbours 3 O at 1.68–1.75 Å
Se ×2 at 0.2390 0.4142 0.0585; neighbours 3 O at 1.69–1.73 Å
O ×2 at 0.3732 0.6518 0.4907; neighbours 1 Se at 1.69 Å, 2 Bi at 2.38–2.65 Å
O ×2 at 0.0224 0.6066 0.6201; neighbours 1 Se at 1.75 Å, 1 Mo at 2.05 Å, 1 Bi at 2.53 Å
O ×2 at 0.2998 0.8421 0.6781; neighbours 1 Se at 1.68 Å, 2 Bi at 2.44–2.65 Å
O ×2 at 0.4009 0.3408 0.1545; neighbours 1 Se at 1.69 Å, 1 Bi at 2.31 Å
O ×2 at 0.2635 0.6610 0.0506; neighbours 1 Se at 1.72 Å, 1 Mo at 2.22 Å, 1 Bi at 2.44 Å
O ×2 at 0.0015 0.5839 0.8602; neighbours 1 Se at 1.73 Å, 1 Mo at 2.43 Å, 1 Bi at 2.45 Å
O ×2 at 0.4893 0.1044 0.8507; neighbours 1 Mo at 1.72 Å, 1 Bi at 2.62 Å
O ×2 at 0.8473 0.9610 0.9351; neighbours 1 Mo at 1.94 Å, 2 Bi at 2.30–2.33 Å
O ×2 at 0.0828 0.1687 0.8081; neighbours 2 Mo at 1.81–2.25 Å, 1 Bi at 2.36 Å
O ×2 at 0.8049 0.9508 0.6973; neighbours 1 Mo at 1.72 Å, 1 Bi at 2.82 Å
O ×2 at 0.1879 0.2362 0.5725; neighbours 1 Mo at 1.71 Å, 1 Bi at 2.89 Å
O ×2 at 0.8042 0.3436 0.7149; neighbours 2 Mo at 1.94–2.10 Å, 1 Bi at 2.24 Å
O ×2 at 0.3578 0.4509 0.7250; neighbours 1 Mo at 1.76 Å, 1 Bi at 2.24 Å
Volume 259.2 Å³ per formula unit, formation energy -2716 kJ/mol

Li3Fe5O10
Space group P-1 (No. 2), 18 atoms in the conventional cell
Cell: a = 5.055 Å, b = 5.095 Å, c = 7.680 Å, α = 108.16 °, β = 101.55 °, γ = 101.91 °
Li ×2 at 0.2177 0.9098 0.4114; neighbours 6 O at 2.02–2.20 Å
Li ×1 at 0.5000 0.5000 0.5000; neighbours 6 O at 2.01–2.17 Å
Fe ×2 at 0.1059 0.7116 0.6913; neighbours 6 O at 1.76–2.19 Å
Fe ×1 at 0.0000 0.5000 0.0000; neighbours 6 O at 2.00–2.04 Å
Fe ×2 at 0.6884 0.8734 0.8937; neighbours 6 O at 1.97–2.07 Å
O ×2 at 0.0368 0.1092 0.8633; neighbours 4 Fe at 2.01–2.19 Å, 1 Li at 2.20 Å
O ×2 at 0.1105 0.2947 0.5205; neighbours 2 Fe at 1.76–2.13 Å, 3 Li at 2.02–2.11 Å
O ×2 at 0.3206 0.7261 0.9335; neighbours 4 Fe at 1.93–2.07 Å
O ×2 at 0.2092 0.4723 0.2411; neighbours 3 Fe at 1.92–2.00 Å, 2 Li at 2.17–2.19 Å
O ×2 at 0.4403 0.8687 0.6572; neighbours 2 Fe at 1.82–1.98 Å, 3 Li at 2.01–2.11 Å
Volume 176.3 Å³ per formula unit, formation energy -2961 kJ/mol

C8Cl5
Space group P2_1/c (No. 14), 104 atoms in the conventional cell
Cell: a = 10.746 Å, b = 7.301 Å, c = 23.563 Å, β = 114.40 °
C ×4 at 0.6716 0.9360 0.8110; neighbours 3 C at 1.42–1.44 Å
C ×4 at 0.6774 0.9712 0.7076; neighbours 3 C at 1.40–1.45 Å
C ×4 at 0.8126 0.8199 0.9341; neighbours 2 C at 1.40 Å, 1 Cl at 1.71 Å
C ×4 at 0.1160 0.5152 0.6974; neighbours 2 C at 1.36–1.44 Å, 1 Cl at 1.72 Å
C ×4 at 0.6151 0.4532 0.7446; neighbours 2 C at 1.37–1.45 Å, 1 Cl at 1.72 Å
C ×4 at 0.6717 0.8503 0.9109; neighbours 2 C at 1.40 Å, 1 Cl at 1.72 Å
C ×4 at 0.6060 0.3976 0.8493; neighbours 2 C at 1.40 Å, 1 Cl at 1.72 Å
C ×4 at 0.8851 0.8623 0.8985; neighbours 2 C at 1.40 Å, 1 Cl at 1.72 Å
C ×4 at 0.5979 0.9060 0.8485; neighbours 3 C at 1.41–1.45 Å
C ×4 at 0.8168 0.9350 0.8385; neighbours 3 C at 1.40–1.44 Å
C ×4 at 0.6120 0.9345 0.6436; neighbours 2 C at 1.40 Å, 1 Cl at 1.71 Å
C ×4 at 0.5477 0.4401 0.6812; neighbours 2 C at 1.37–1.45 Å, 1 Cl at 1.72 Å
C ×4 at 0.5439 0.4331 0.7847; neighbours 3 C at 1.41–1.45 Å
C ×4 at 0.1822 0.5319 0.7604; neighbours 2 C at 1.36–1.45 Å, 1 Cl at 1.72 Å
C ×4 at 0.5271 0.3903 0.8838; neighbours 2 C at 1.40 Å, 1 Cl at 1.71 Å
C ×4 at 0.6010 0.9521 0.7444; neighbours 3 C at 1.43 Å
Cl ×4 at 0.6987 0.9201 0.5969; neighbours 1 C at 1.71 Å
Cl ×4 at 0.7845 0.5154 0.7748; neighbours 1 C at 1.72 Å
Cl ×4 at 0.2242 0.8435 0.6111; neighbours 1 C at 1.72 Å
Cl ×4 at 0.0546 0.8020 0.9277; neighbours 1 C at 1.72 Å
Cl ×4 at 0.1037 0.6513 0.7992; neighbours 1 C at 1.72 Å
Cl ×4 at 0.5969 0.7983 0.9606; neighbours 1 C at 1.72 Å
Cl ×4 at 0.9615 0.6225 0.6595; neighbours 1 C at 1.72 Å
Cl ×4 at 0.8974 0.7727 0.5068; neighbours 1 C at 1.71 Å
Cl ×4 at 0.6007 0.3220 0.9600; neighbours 1 C at 1.71 Å
Cl ×4 at 0.6395 0.4844 0.6380; neighbours 1 C at 1.72 Å
Volume 210.4 Å³ per formula unit, formation energy -3 kJ/mol

Cs2CeTa6Br15O3
Space group P-31c (No. 163), 54 atoms in the conventional cell
Cell: a = 9.468 Å, c = 17.800 Å
Cs ×4 at 0.6667 0.3333 0.5482; neighbours 15 Br at 3.62–4.61 Å
Ce ×2 at 0.3333 0.6667 0.7500; neighbours 3 O at 2.49 Å, 6 Br at 3.24 Å
Ta ×12 at 0.1733 0.1903 0.6851; neighbours 1 O at 1.97 Å, 4 Br at 2.59–2.73 Å, 1 Ta at 2.74 Å
Br ×6 at 0.4292 0.2146 0.7500; neighbours 2 Ta at 2.59 Å, 2 Cs at 4.09 Å
Br ×12 at 0.9804 0.2044 0.5846; neighbours 2 Ta at 2.61 Å, 2 Cs at 3.79–4.61 Å
Br ×12 at 0.3974 0.4729 0.6167; neighbours 1 Ta at 2.73 Å, 1 Ce at 3.24 Å, 2 Cs at 3.62–3.67 Å
O ×6 at 0.6370 0.8185 0.7500; neighbours 2 Ta at 1.97 Å, 1 Ce at 2.49 Å
Volume 690.9 Å³ per formula unit, formation energy -4417 kJ/mol